# Relaxed crystal structures (calculated, from a machine-learned potential, ±6 kJ/mol per atom)

### V2FeTe4
Space group Cm (No. 8), 14 atoms in the conventional cell
Cell: a = 14.065 Å, b = 3.734 Å, c = 6.784 Å, β = 118.05 °
V ×2 at 0.5033 0.5000 0.9969; neighbours 6 Te at 2.70–2.77 Å, 1 Fe at 3.10 Å, 3 V at 3.19–3.73 Å
V ×2 at 0.7477 0.0000 0.6962; neighbours 6 Te at 2.65–2.90 Å, 3 V at 3.19–3.73 Å, 2 Fe at 3.20 Å
Fe ×2 at 0.7494 0.5000 0.3157; neighbours 6 Te at 2.59–3.09 Å, 3 V at 3.10–3.20 Å
Te ×2 at 0.6049 0.5000 0.4506; neighbours 1 Fe at 2.59 Å, 3 V at 2.67–2.72 Å
Te ×2 at 0.8907 0.0000 0.5458; neighbours 2 Fe at 2.64 Å, 2 V at 2.65–2.70 Å
Te ×2 at 0.8648 0.5000 0.0253; neighbours 4 V at 2.77 Å, 1 Fe at 3.09 Å
Te ×2 at 0.6393 0.0000 0.9695; neighbours 3 V at 2.74–2.90 Å, 2 Fe at 2.82 Å
Volume 157.2 Å³ per formula unit, formation energy -216 kJ/mol

---

### Y5Fe2Te2
Space group Cmcm (No. 63), 36 atoms in the conventional cell
Cell: a = 3.930 Å, b = 14.937 Å, c = 15.173 Å
Y ×8 at 0.0000 0.0360 0.8832; neighbours 3 Fe at 2.87–2.94 Å, 4 Te at 3.25–3.30 Å, 9 Y at 3.51–4.36 Å
Y ×8 at 0.0000 0.2558 0.1263; neighbours 3 Fe at 2.92 Å, 3 Te at 3.14 Å, 10 Y at 3.53–4.36 Å
Y ×4 at 0.5000 0.1044 0.2500; neighbours 2 Fe at 2.95–3.33 Å, 2 Te at 3.22 Å, 10 Y at 3.51–3.93 Å
Fe ×4 at 0.0000 0.1726 0.7500; neighbours 2 Fe at 2.30 Å, 7 Y at 2.87–3.33 Å
Fe ×4 at 0.5000 0.0932 0.7500; neighbours 2 Fe at 2.30 Å, 7 Y at 2.94–2.95 Å
Te ×8 at 0.0000 0.3826 0.5384; neighbours 8 Y at 3.14–3.30 Å
Volume 222.7 Å³ per formula unit, formation energy -652 kJ/mol

---

### ZrFeTe
Space group F-43m (No. 216), 12 atoms in the conventional cell
Cell: a = 6.047 Å
Zr ×4 at 0.0000 0.5000 0.5000; neighbours 4 Fe at 2.62 Å, 6 Te at 3.02 Å, 12 Zr at 4.28 Å
Fe ×4 at 0.7500 0.2500 0.2500; neighbours 4 Te at 2.62 Å, 4 Zr at 2.62 Å
Te ×4 at 0.0000 0.5000 0.0000; neighbours 4 Fe at 2.62 Å, 6 Zr at 3.02 Å
Volume 55.3 Å³ per formula unit, formation energy -170 kJ/mol
Same arrangement of atoms: GdPtSb, LuNiSb, HoAuPb, HoPtBi

---

### Zr6FeTe2
Space group P-62m (No. 189), 9 atoms in the conventional cell
Cell: a = 7.746 Å, c = 3.594 Å
Zr ×3 at 0.7579 0.7579 0.0000; neighbours 2 Fe at 2.60 Å, 2 Te at 3.00 Å, 10 Zr at 3.25–3.59 Å
Zr ×3 at 0.0000 0.5960 0.5000; neighbours 4 Te at 2.96 Å, 1 Fe at 3.13 Å, 12 Zr at 3.27–4.08 Å
Fe ×1 at 0.0000 0.0000 0.5000; neighbours 9 Zr at 2.60–3.13 Å
Te ×2 at 0.6667 0.3333 0.0000; neighbours 9 Zr at 2.96–3.00 Å
Volume 186.8 Å³ per formula unit, formation energy -544 kJ/mol
Same arrangement of atoms: Sc6RhTe2, Tb6CoTe2, Dy6FeTe2, Zr6PtTe2

---

### Th2Fe7
Space group P6_3/mmc (No. 194), 36 atoms in the conventional cell
Cell: a = 5.158 Å, c = 24.711 Å
Th ×4 at 0.6667 0.3333 0.5266; neighbours 12 Fe at 2.98–3.18 Å, 4 Th at 3.26–3.61 Å
Th ×4 at 0.6667 0.3333 0.6727; neighbours 18 Fe at 2.98–3.34 Å, 2 Th at 3.61–3.82 Å
Fe ×2 at 0.0000 0.0000 0.5000; neighbours 6 Fe at 2.61 Å, 6 Th at 3.05 Å
Fe ×4 at 0.0000 0.0000 0.6686; neighbours 9 Fe at 2.50–2.98 Å, 3 Th at 2.98 Å
Fe ×4 at 0.6667 0.3333 0.3319; neighbours 9 Fe at 2.50–2.98 Å, 3 Th at 2.98 Å
Fe ×6 at 0.6663 0.8331 0.7500; neighbours 8 Fe at 2.50–2.58 Å, 4 Th at 3.21 Å
Fe ×12 at 0.6684 0.8342 0.5868; neighbours 7 Fe at 2.50–2.61 Å, 5 Th at 2.98–3.34 Å
Volume 142.3 Å³ per formula unit, formation energy -25 kJ/mol
Same arrangement of atoms: Y2Ni7, Sm2Ni7, Tb2Ni7, Sm2Co7

---

### Th2Fe7
Space group R-3m (No. 166), 54 atoms in the conventional cell
Cell: a = 5.158 Å, c = 37.069 Å
Th ×6 at 0.6667 0.3333 0.2819; neighbours 18 Fe at 2.98–3.34 Å, 2 Th at 3.61–3.82 Å
Th ×6 at 0.6667 0.3333 0.1845; neighbours 12 Fe at 2.98–3.18 Å, 4 Th at 3.26–3.61 Å
Fe ×3 at 0.3333 0.6667 0.1667; neighbours 6 Fe at 2.61 Å, 6 Th at 3.05 Å
Fe ×6 at 0.6667 0.3333 0.0547; neighbours 9 Fe at 2.50–2.98 Å, 3 Th at 2.98 Å
Fe ×6 at 0.3333 0.6667 0.2792; neighbours 9 Fe at 2.50–2.98 Å, 3 Th at 2.98 Å
Fe ×9 at 0.5000 0.0000 0.0000; neighbours 8 Fe at 2.50–2.58 Å, 4 Th at 3.21 Å
Fe ×18 at 0.6649 0.8325 0.2246; neighbours 7 Fe at 2.50–2.61 Å, 5 Th at 2.98–3.34 Å
Volume 142.3 Å³ per formula unit, formation energy -25 kJ/mol
Same arrangement of atoms: La2Rh7, Ce2Ir7, Ho2Co7, Tb2Ni7

---

### Th7Fe3
Space group P6_3mc (No. 186), 20 atoms in the conventional cell
Cell: a = 9.721 Å, c = 6.225 Å
Th ×2 at 0.3333 0.6667 0.0327; neighbours 3 Fe at 2.89 Å, 12 Th at 3.51–3.84 Å
Th ×6 at 0.1247 0.8753 0.2529; neighbours 4 Fe at 2.77–3.53 Å, 11 Th at 3.58–3.77 Å
Th ×6 at 0.5417 0.4583 0.0496; neighbours 4 Fe at 2.78–3.50 Å, 11 Th at 3.41–3.84 Å
Fe ×6 at 0.8147 0.1853 0.2964; neighbours 9 Th at 2.77–3.53 Å
Volume 254.7 Å³ per formula unit, formation energy -24 kJ/mol
Same arrangement of atoms: Th7Ni3, La7Rh3, Th7Os3, Nd7Rh3

---

### TiFe2
Space group P6_3/mmc (No. 194), 12 atoms in the conventional cell
Cell: a = 4.809 Å, c = 7.804 Å
Ti ×4 at 0.6667 0.3333 0.9379; neighbours 12 Fe at 2.79–2.82 Å, 4 Ti at 2.93 Å
Fe ×6 at 0.8307 0.1693 0.2500; neighbours 6 Fe at 2.37–2.44 Å, 6 Ti at 2.79–2.82 Å
Fe ×2 at 0.0000 0.0000 0.0000; neighbours 6 Fe at 2.41 Å, 6 Ti at 2.82 Å
Volume 39.1 Å³ per formula unit, formation energy -65 kJ/mol
Same arrangement of atoms: MgIr2, LaOs2, ScRu2, KAg2